Crystal structures (computed, ±0.7 kcal/mol per atom)

NdO3
Space group P-1 (No. 2), 8 atoms in the conventional cell
Cell: a = 3.534 Å, b = 6.597 Å, c = 6.639 Å, α = 61.16 °, β = 75.94 °, γ = 76.84 °
Nd ×2 at 0.7088 0.6699 0.6734; neighbours 9 O at 2.37–2.54 Å
O ×2 at 0.9177 0.3884 0.0399; neighbours 1 O at 1.51 Å, 3 Nd at 2.41–2.51 Å
O ×2 at 0.6375 0.5611 0.3891; neighbours 1 O at 1.51 Å, 3 Nd at 2.39–2.52 Å
O ×2 at 0.8350 0.0591 0.5574; neighbours 1 O at 1.51 Å, 3 Nd at 2.37–2.54 Å
Volume 65.2 Å³ per formula unit, formation energy -203 kcal/mol

Nd2O3
Space group P6/mmm (No. 191), 5 atoms in the conventional cell
Cell: a = 6.142 Å, c = 3.178 Å
Nd ×2 at 0.3333 0.6667 0.5000; neighbours 6 O at 2.38 Å
O ×3 at 0.5000 0.5000 0.0000; neighbours 4 Nd at 2.38 Å
Volume 103.8 Å³ per formula unit, formation energy -398 kcal/mol

Nd2O3
Space group P-3m1 (No. 164), 5 atoms in the conventional cell
Cell: a = 3.806 Å, c = 5.937 Å
Nd ×2 at 0.6667 0.3333 0.2544; neighbours 7 O at 2.29–2.64 Å
O ×2 at 0.6667 0.3333 0.8528; neighbours 4 Nd at 2.29–2.38 Å
O ×1 at 0.0000 0.0000 0.5000; neighbours 6 Nd at 2.64 Å
Volume 74.5 Å³ per formula unit, formation energy -431 kcal/mol

NdO
Space group P6_3/mmc (No. 194), 4 atoms in the conventional cell
Cell: a = 3.499 Å, c = 5.856 Å
Nd ×2 at 0.6667 0.3333 0.2500; neighbours 6 O at 2.49 Å
O ×2 at 0.0000 0.0000 0.5000; neighbours 6 Nd at 2.49 Å
Volume 31.0 Å³ per formula unit, formation energy -141 kcal/mol

Nd3OsO7
Space group Cmcm (No. 63), 44 atoms in the conventional cell
Cell: a = 10.828 Å, b = 7.333 Å, c = 7.498 Å
Nd ×4 at 0.5000 0.0000 0.5000; neighbours 8 O at 2.36–2.68 Å
Nd ×8 at 0.2761 0.6945 0.2500; neighbours 7 O at 2.27–2.55 Å
Os ×4 at 0.5000 0.5000 0.5000; neighbours 6 O at 1.97 Å
O ×4 at 0.5000 0.5848 0.2500; neighbours 2 Os at 1.98 Å, 2 Nd at 2.55 Å
O ×8 at 0.8695 0.4719 0.2500; neighbours 4 Nd at 2.27–2.36 Å
O ×16 at 0.6265 0.3117 0.4603; neighbours 1 Os at 1.97 Å, 3 Nd at 2.42–2.68 Å
Volume 148.8 Å³ per formula unit, formation energy -758 kcal/mol

NdOsO4
Space group Pna2_1 (No. 33), 48 atoms in the conventional cell
Cell: a = 14.824 Å, b = 7.507 Å, c = 5.433 Å
Nd ×4 at 0.5969 0.1193 0.7498; neighbours 8 O at 2.37–2.59 Å
Nd ×4 at 0.0617 0.8766 0.8101; neighbours 8 O at 2.27–3.32 Å
Os ×4 at 0.1686 0.1267 0.2393; neighbours 6 O at 1.93–1.98 Å
Os ×4 at 0.3340 0.1267 0.7445; neighbours 6 O at 1.88–2.00 Å
O ×4 at 0.1031 0.6587 0.5424; neighbours 1 Os at 1.88 Å, 2 Nd at 2.27–2.37 Å
O ×4 at 0.0841 0.1017 0.5190; neighbours 1 Os at 1.98 Å, 3 Nd at 2.34–2.45 Å
O ×4 at 0.9412 0.8435 0.5400; neighbours 1 Os at 1.97 Å, 3 Nd at 2.32–2.44 Å
O ×4 at 0.4490 0.1001 0.5557; neighbours 1 Os at 2.00 Å, 3 Nd at 2.44–2.47 Å
O ×4 at 0.6690 0.1240 0.3381; neighbours 2 Os at 1.95 Å, 1 Nd at 2.48 Å
O ×4 at 0.2746 0.0747 0.4312; neighbours 2 Os at 1.93–1.96 Å, 1 Nd at 2.59 Å
O ×4 at 0.3396 0.3763 0.6524; neighbours 2 Os at 1.94 Å, 1 Nd at 2.37 Å
O ×4 at 0.2783 0.6769 0.4158; neighbours 2 Os at 1.94–1.96 Å, 2 Nd at 2.57–3.32 Å
Volume 75.6 Å³ per formula unit, formation energy -306 kcal/mol


NdP5O14
Space group P2_1/c (No. 14), 80 atoms in the conventional cell
Cell: a = 8.723 Å, b = 8.959 Å, c = 12.977 Å, β = 90.76 °
Nd ×4 at 0.7777 0.3090 0.9982; neighbours 8 O at 2.39–2.50 Å
P ×4 at 0.9887 0.9916 0.2947; neighbours 4 O at 1.47–1.61 Å
P ×4 at 0.7216 0.9474 0.1630; neighbours 4 O at 1.46–1.56 Å
P ×4 at 0.8132 0.7460 0.0002; neighbours 4 O at 1.47–1.61 Å
P ×4 at 0.7483 0.9523 0.8352; neighbours 4 O at 1.46–1.56 Å
P ×4 at 0.5089 0.0032 0.6742; neighbours 4 O at 1.47–1.62 Å
O ×4 at 0.0836 0.8801 0.3490; neighbours 1 P at 1.47 Å, 1 Nd at 2.40 Å
O ×4 at 0.9121 0.1151 0.3479; neighbours 1 P at 1.47 Å, 1 Nd at 2.39 Å
O ×4 at 0.8647 0.8981 0.2285; neighbours 2 P at 1.56–1.61 Å
O ×4 at 0.7310 0.0954 0.1167; neighbours 1 P at 1.46 Å, 1 Nd at 2.49 Å
O ×4 at 0.7013 0.8156 0.0858; neighbours 2 P at 1.56–1.61 Å
O ×4 at 0.7907 0.5834 0.0018; neighbours 1 P at 1.47 Å, 1 Nd at 2.46 Å
O ×4 at 0.0336 0.3153 0.4918; neighbours 1 P at 1.48 Å, 1 Nd at 2.50 Å
O ×4 at 0.4156 0.6154 0.1267; neighbours 1 P at 1.47 Å, 1 Nd at 2.42 Å
O ×4 at 0.5763 0.3763 0.1126; neighbours 1 P at 1.47 Å, 1 Nd at 2.39 Å
O ×4 at 0.6429 0.5791 0.2401; neighbours 2 P at 1.55–1.62 Å
O ×4 at 0.4180 0.4175 0.2667; neighbours 2 P at 1.55–1.61 Å
O ×4 at 0.7174 0.4102 0.3916; neighbours 1 P at 1.46 Å, 1 Nd at 2.45 Å
O ×4 at 0.7253 0.6942 0.3980; neighbours 2 P at 1.56–1.61 Å
O ×4 at 0.0851 0.4341 0.7038; neighbours 2 P at 1.55–1.60 Å
Volume 253.5 Å³ per formula unit, formation energy -1227 kcal/mol

---

NdP2O10
Space group Pnma (No. 62), 52 atoms in the conventional cell
Cell: a = 13.799 Å, b = 11.006 Å, c = 4.964 Å
Nd ×4 at 0.7605 0.2500 0.8091; neighbours 9 O at 2.35–3.16 Å
P ×8 at 0.9149 0.5029 0.5283; neighbours 4 O at 1.48–1.63 Å, 1 P at 2.37 Å
O ×8 at 0.0092 0.5587 0.6818; neighbours 2 P at 1.63 Å
O ×8 at 0.8628 0.0870 0.6966; neighbours 1 P at 1.48 Å, 1 Nd at 2.35 Å
O ×8 at 0.1449 0.4021 0.6032; neighbours 1 P at 1.48 Å, 1 Nd at 2.35 Å
O ×4 at 0.7556 0.2500 0.2955; neighbours 1 O at 1.34 Å, 2 Nd at 2.42–2.55 Å
O ×4 at 0.0090 0.2500 0.9016; neighbours 1 O at 1.20 Å
O ×4 at 0.8487 0.2500 0.2221; neighbours 1 O at 1.34 Å, 2 Nd at 2.38–3.16 Å
O ×4 at 0.0814 0.2500 0.0361; neighbours 1 O at 1.20 Å, 1 Nd at 3.01 Å
Volume 188.5 Å³ per formula unit, formation energy -599 kcal/mol

---

NdPO4
Space group P6_222 (No. 180), 18 atoms in the conventional cell
Cell: a = 7.063 Å, c = 6.340 Å
Nd ×3 at 0.0000 0.5000 0.6667; neighbours 8 O at 2.39–2.53 Å
P ×3 at 0.0000 0.5000 0.1667; neighbours 4 O at 1.53 Å
O ×12 at 0.4463 0.3084 0.9820; neighbours 1 P at 1.53 Å, 2 Nd at 2.39–2.53 Å
Volume 91.3 Å³ per formula unit, formation energy -461 kcal/mol

---

NdP5O14
Space group Pmna (No. 53), 80 atoms in the conventional cell
Cell: a = 13.026 Å, b = 8.758 Å, c = 8.979 Å
Nd ×4 at 0.0000 0.7778 0.1905; neighbours 8 O at 2.39–2.50 Å
P ×8 at 0.8357 0.2645 0.4491; neighbours 4 O at 1.46–1.56 Å
P ×4 at 0.6736 0.5000 0.5000; neighbours 4 O at 1.47–1.61 Å
P ×4 at 0.0000 0.1865 0.2458; neighbours 4 O at 1.47–1.61 Å
P ×4 at 0.2952 0.0000 0.5000; neighbours 4 O at 1.47–1.60 Å
O ×8 at 0.1188 0.5819 0.1187; neighbours 1 P at 1.47 Å, 1 Nd at 2.40 Å
O ×8 at 0.1511 0.0881 0.8844; neighbours 1 P at 1.47 Å, 1 Nd at 2.39 Å
O ×4 at 0.0000 0.9667 0.6855; neighbours 1 P at 1.48 Å, 1 Nd at 2.50 Å
O ×4 at 0.5000 0.2088 0.4164; neighbours 1 P at 1.47 Å, 1 Nd at 2.46 Å
O ×8 at 0.2469 0.3878 0.4166; neighbours 2 P at 1.55–1.61 Å
O ×8 at 0.8871 0.7255 0.4068; neighbours 1 P at 1.46 Å, 1 Nd at 2.48 Å
O ×8 at 0.7167 0.1089 0.0873; neighbours 2 P at 1.56–1.60 Å
O ×8 at 0.0939 0.2868 0.3105; neighbours 2 P at 1.56–1.61 Å
Volume 256.1 Å³ per formula unit, formation energy -1227 kcal/mol

---

NdPO4
Space group P2_1/c (No. 14), 24 atoms in the conventional cell
Cell: a = 6.376 Å, b = 6.929 Å, c = 8.083 Å, β = 126.26 °
Nd ×4 at 0.8183 0.6574 0.7184; neighbours 10 O at 2.42–3.17 Å
P ×4 at 0.3096 0.6626 0.6965; neighbours 4 O at 1.53–1.55 Å
O ×4 at 0.5880 0.7133 0.8753; neighbours 1 P at 1.53 Å, 2 Nd at 2.42–2.47 Å
O ×4 at 0.3345 0.6049 0.5255; neighbours 1 P at 1.53 Å, 3 Nd at 2.42–3.17 Å
O ×4 at 0.1918 0.9953 0.2512; neighbours 1 P at 1.53 Å, 2 Nd at 2.42–2.47 Å
O ×4 at 0.1164 0.6666 0.1175; neighbours 1 P at 1.55 Å, 3 Nd at 2.51–2.76 Å
Volume 72.0 Å³ per formula unit, formation energy -467 kcal/mol

---

RbNdP4O12
Space group P2_1/c (No. 14), 72 atoms in the conventional cell
Cell: a = 10.429 Å, b = 9.032 Å, c = 12.855 Å, β = 125.25 °
Rb ×4 at 0.7422 0.0718 0.0443; neighbours 11 O at 2.88–3.56 Å
Nd ×4 at 0.8158 0.7273 0.8158; neighbours 8 O at 2.36–2.49 Å
P ×4 at 0.4775 0.9745 0.7271; neighbours 4 O at 1.48–1.60 Å
P ×4 at 0.8189 0.1726 0.3588; neighbours 4 O at 1.48–1.60 Å
P ×4 at 0.8825 0.4037 0.2388; neighbours 4 O at 1.48–1.60 Å
P ×4 at 0.6961 0.6020 0.0201; neighbours 4 O at 1.48–1.60 Å
O ×4 at 0.7717 0.2932 0.2509; neighbours 2 P at 1.60 Å, 1 Rb at 3.19 Å
O ×4 at 0.5657 0.9149 0.2121; neighbours 1 P at 1.49 Å, 1 Nd at 2.49 Å, 1 Rb at 3.00 Å
O ×4 at 0.0124 0.3174 0.2527; neighbours 1 P at 1.48 Å, 1 Nd at 2.44 Å, 2 Rb at 3.31–3.37 Å
O ×4 at 0.8638 0.0352 0.3242; neighbours 1 P at 1.48 Å, 1 Nd at 2.41 Å, 1 Rb at 3.07 Å
O ×4 at 0.0763 0.0344 0.1776; neighbours 1 P at 1.48 Å, 1 Nd at 2.41 Å, 1 Rb at 2.88 Å
O ×4 at 0.6354 0.9067 0.8091; neighbours 1 P at 1.48 Å, 1 Nd at 2.45 Å, 1 Rb at 2.95 Å
O ×4 at 0.8011 0.6531 0.9848; neighbours 1 P at 1.48 Å, 1 Nd at 2.36 Å
O ×4 at 0.6514 0.3455 0.8354; neighbours 2 P at 1.60 Å, 1 Rb at 3.36 Å
O ×4 at 0.7595 0.4472 0.0937; neighbours 2 P at 1.59 Å, 1 Rb at 3.43 Å
O ×4 at 0.0770 0.7411 0.0137; neighbours 1 P at 1.48 Å, 1 Nd at 2.43 Å, 1 Rb at 2.93 Å
O ×4 at 0.6593 0.7952 0.5896; neighbours 1 P at 1.48 Å, 1 Nd at 2.45 Å, 1 Rb at 3.56 Å
O ×4 at 0.4630 0.0436 0.6060; neighbours 2 P at 1.60 Å
Volume 247.2 Å³ per formula unit, formation energy -1155 kcal/mol